## KCuF3 polymorphs (calculated, ±3 kJ/mol)

1) I4/mcm, 90.6 Å³ per formula unit, relative energy 98.0 kJ/mol; a = 6.913 Å, c = 7.580 Å
   K (0.500, 0.500, 0.000): 4 F at 2.51 Å
   Cu (0.000, 0.500, 0.500): 4 F at 1.86–1.90 Å
   F (0.500, 0.000, 0.250): 2 Cu at 1.90 Å
   F (0.190, 0.690, 0.000): 1 Cu at 1.86 Å, 2 K at 2.51 Å
2) I4/mcm, 65.9 Å³ per formula unit, relative energy 0.0 kJ/mol; a = 5.814 Å, c = 7.795 Å
   K (0.500, 0.500, 0.750): 12 F at 2.84–2.91 Å
   Cu (0.000, 0.500, 0.000): 6 F at 1.88–2.23 Å
   F (0.772, 0.272, 0.500): 2 Cu at 1.88–2.23 Å, 4 K at 2.84 Å
   F (0.500, 0.000, 0.250): 2 Cu at 1.95 Å, 4 K at 2.91 Å
3) P4/mbm, 65.9 Å³ per formula unit, relative energy 0.2 kJ/mol; a = 5.813 Å, c = 3.898 Å
   K (0.000, 0.000, 0.500): 12 F at 2.84–2.91 Å
   Cu (0.500, 0.000, 0.000): 6 F at 1.88–2.23 Å
   F (0.728, 0.228, 0.000): 2 Cu at 1.88–2.23 Å, 4 K at 2.84 Å
   F (0.500, 0.000, 0.500): 2 Cu at 1.95 Å, 4 K at 2.91 Å


## KCuO polymorphs (±1.9 kJ/mol)

a) P4/mmm, 56.1 Å³ per formula unit, energy above the lowest 27.3 kJ/mol; a = 3.953 Å, c = 3.590 Å
   K (0.500, 0.500, 0.000): 4 O at 2.79 Å
   Cu (0.000, 0.000, 0.500): 2 O at 1.79 Å
   O (0.000, 0.000, 0.000): 2 Cu at 1.79 Å, 4 K at 2.79 Å

b) I4/mmm, 58.5 Å³ per formula unit, energy above the lowest 0.0 kJ/mol; a = 9.282 Å, c = 5.432 Å
   K (0.314, 0.000, 0.000): 4 O at 2.69–2.73 Å
   Cu (0.859, 0.141, 0.500): 2 O at 1.83 Å
   O (0.000, 0.721, 0.500): 2 Cu at 1.83 Å, 4 K at 2.69–2.73 Å


## KEr2F7 polymorphs (±7 meV/atom)

1) Pna2_1, 150.0 Å³ per formula unit, energy above the lowest 0 meV/atom; a = 11.715 Å, b = 13.209 Å, c = 7.754 Å
   K: 9 to 11 F at 2.56–3.40 Å
   Er: 8 to 9 F at 2.13–2.61 Å
   F: 2 to 3 Er at 2.13–2.61 Å, 0 to 2 K at 2.56–3.40 Å

2) Pnma, 150.0 Å³ per formula unit, energy above the lowest 0 meV/atom; a = 11.717 Å, b = 7.751 Å, c = 13.208 Å
   K: 9 to 11 F at 2.56–3.31 Å
   Er: 8 to 9 F at 2.13–2.61 Å
   F: 2 to 3 Er at 2.13–2.61 Å, 0 to 2 K at 2.56–3.31 Å